Cs2GInI6, G = Na, K and Rb, space group Fm-3m (No. 225) (computed, from a machine-learned potential, ±0.03 eV per atom)

compound,a (Å),volume per formula unit (Å³),G–I distance (Å),formation energy (eV per formula unit)
Cs2NaInI6,11.883,419.5,3.07,-12.55
Cs2KInI6,12.246,459.1,3.25,-12.71
Cs2RbInI6,12.442,481.5,3.35,-12.60

---

Cs2InZI6, Z = As, Sb and Bi, space group Fm-3m (No. 225) (±0.7 kcal/mol per atom)

| compound | a (Å) | volume per formula unit (Å³) | formation energy from the elements (kcal/mol) |
| --- | --- | --- | --- |
| Cs2InAsI6 | 11.870 | 418.1 | -210 |
| Cs2InSbI6 | 12.186 | 452.3 | -221 |
| Cs2InBiI6 | 12.284 | 463.4 | -228 |

---

Cs2TBiF6, T = Li, Na, K and Rb, space group Fm-3m (No. 225) (±3 kJ/mol per atom)

- Cs2LiBiF6: a 8.834 Å, volume per formula unit 172.3 Å³, T–F distance 2.16 Å, formation energy from the elements -2674 kJ/mol
- Cs2NaBiF6: a 9.091 Å, volume per formula unit 187.9 Å³, T–F distance 2.30 Å, formation energy from the elements -2678 kJ/mol
- Cs2KBiF6: a 9.504 Å, volume per formula unit 214.6 Å³, T–F distance 2.51 Å, formation energy from the elements -2663 kJ/mol
- Cs2RbBiF6: a 9.722 Å, volume per formula unit 229.7 Å³, T–F distance 2.63 Å, formation energy from the elements -2633 kJ/mol

---

Cs2KTF6, T = Al, In and Tl, space group Fm-3m (No. 225) (±0.03 eV per atom)

| compound | a (Å) | volume per formula unit (Å³) | T–F distance (Å) | energy of formation (eV per formula unit) |
| --- | --- | --- | --- | --- |
| Cs2KAlF6 | 8.799 | 170.3 | 1.82 | -34.95 |
| Cs2KInF6 | 9.181 | 193.5 | 2.06 | -30.12 |
| Cs2KTlF6 | 9.295 | 200.8 | 2.14 | -26.58 |

---

Cs2KLF6, L = Sc, Y and La, space group Fm-3m (No. 225) (±0.7 kcal/mol per atom)

{"compound": "Cs2KScF6", "a (Å)": "9.115", "volume per formula unit (Å³)": "189.4", "energy of formation (kcal/mol)": "-833"}
{"compound": "Cs2KYF6", "a (Å)": "9.374", "volume per formula unit (Å³)": "205.9", "energy of formation (kcal/mol)": "-832"}
{"compound": "Cs2KLaF6", "a (Å)": "9.645", "volume per formula unit (Å³)": "224.3", "energy of formation (kcal/mol)": "-808"}

---

Cs2KRBr6, R = Al, Ga and Tl, space group Fm-3m (No. 225) (±0.03 eV per atom)

compound: Cs2KAlBr6, Cs2KGaBr6, Cs2KTlBr6
a (Å): 11.087, 11.135, 11.466
R–Br distance (Å): 2.48, 2.51, 2.69
formation energy (eV per formula unit): -17.86, -16.19, -14.60